# AgVO3 polymorphs (calculated, from a machine-learned potential, ±0.8 kcal/mol)

A) P-1, 65.0 Å³ per formula unit, relative energy 7.2 kcal/mol
   V: 4 to 6 O at 1.62–2.64 Å, 0 to 1 V at 2.79 Å
   Ag: 4 to 6 O at 2.16–2.64 Å
   O: 1 to 3 V at 1.62–2.64 Å, 0 to 2 Ag at 2.16–2.64 Å
B) C2/c, 69.3 Å³ per formula unit, relative energy 1.9 kcal/mol
   V: 4 O at 1.64–1.81 Å
   Ag: 6 O at 2.38–2.51 Å
   O: 1 to 2 V at 1.64–1.81 Å, 1 to 3 Ag at 2.38–2.51 Å
C) Cm, 62.1 Å³ per formula unit, relative energy 0.0 kcal/mol
   V: 6 O at 1.65–2.49 Å
   Ag: 4 to 6 O at 2.25–2.50 Å
   O: 1 to 4 V at 1.65–2.49 Å, 0 to 3 Ag at 2.25–2.50 Å